Lowest-energy products of mixtures of solids, 0 K (computed)

Ac2S3 + Rb: no products of lower energy found
EuTe + RuTe2: no products of lower energy found
Yb2O3 + 2 Sm ⟶ 2 Yb + Sm2O3   −32 ± 13 kJ/mol
2 CoF3 + 2 Fe ⟶ Co + CoF2 + 2 FeF2   −526 ± 19 kJ/mol
PrBr3 + CoBr2: no products of lower energy found
SrF2 + Sc: no products of lower energy found
2 LuI3 + 5 Mg ⟶ 3 MgI2 + 2 MgLu   −13 ± 20 kJ/mol
CCl4 + ErCl3: no products of lower energy found

---

Ac2S3 + Os: no products of lower energy found
SnO2 + CeO2: no products of lower energy found
AcN + Y → Ac + YN   -35 ± 6 kcal/mol
MnF4 + PbF2 → MnF3 + PbF3   -19 ± 1.3 kcal/mol
Hg2Br2 + Be → 2 Hg + BeBr2   -39 ± 2 kcal/mol
Nd2Se3 + 2 Ce → Nd + 2 CeSe + NdSe   -45 ± 6 kcal/mol
GaI3 + SmI3: no products of lower energy found
AsI3 + NiI2: no products of lower energy found

---

Ac2S3 + W: no products of lower energy found
OsBr4 + PmBr3: no products of lower energy found
2 Np2S5 + 5 Pu -> Np2S3 + 2 NpS + 5 PuS   -403 ± 40 kcal/mol
TlBr + Co: no products of lower energy found
CdCl2 + 2 K -> Cd + 2 KCl   -115 ± 2 kcal/mol
NiO + Bi: no products of lower energy found